## Relaxed crystal structures (computed, machine-learned potential, ±3 kJ/mol per atom)

### BaTbEuBiO6
Space group F-43m (No. 216), 40 atoms in the conventional cell
Cell: a = 8.532 Å
Ba ×4 at 0.5000 0.5000 0.5000; neighbours 12 O at 3.02 Å
Tb ×4 at 0.7500 0.7500 0.7500; neighbours 6 O at 2.20 Å
Eu ×4 at 0.5000 0.0000 0.5000; neighbours 12 O at 3.02 Å
Bi ×4 at 0.2500 0.2500 0.2500; neighbours 6 O at 2.06 Å
O ×24 at 0.4917 0.7500 0.7500; neighbours 1 Bi at 2.06 Å, 1 Tb at 2.20 Å, 2 Ba at 3.02 Å, 2 Eu at 3.02 Å
Volume 155.2 Å³ per formula unit, formation energy -2543 kJ/mol

---

### BaTbEuBiO6
Space group P-1 (No. 2), 20 atoms in the conventional cell
Cell: a = 5.862 Å, b = 6.207 Å, c = 8.516 Å, α = 90.07 °, β = 90.56 °, γ = 90.58 °
Ba ×2 at 0.9922 0.0474 0.2533; neighbours 9 O at 2.54–3.51 Å
Tb ×1 at 0.5000 0.0000 0.0000; neighbours 6 O at 2.18–2.37 Å
Tb ×1 at 0.0000 0.5000 0.5000; neighbours 6 O at 2.18–2.41 Å
Eu ×2 at 0.5317 0.5630 0.2551; neighbours 8 O at 2.27–3.18 Å
Bi ×1 at 0.0000 0.5000 0.0000; neighbours 6 O at 2.11–2.15 Å
Bi ×1 at 0.5000 0.0000 0.5000; neighbours 6 O at 2.30–2.35 Å
O ×2 at 0.2046 0.2326 0.9448; neighbours 1 Bi at 2.11 Å, 1 Tb at 2.31 Å, 1 Eu at 2.63 Å, 2 Ba at 2.67–3.13 Å
O ×2 at 0.3174 0.6766 0.5722; neighbours 1 Tb at 2.23 Å, 2 Eu at 2.27–3.07 Å, 1 Bi at 2.35 Å, 1 Ba at 2.92 Å
O ×2 at 0.2899 0.6856 0.9318; neighbours 1 Bi at 2.13 Å, 1 Tb at 2.37 Å, 2 Eu at 2.46–3.18 Å, 1 Ba at 2.82 Å
O ×2 at 0.2038 0.2217 0.5673; neighbours 1 Tb at 2.18 Å, 1 Bi at 2.30 Å, 1 Eu at 2.53 Å, 2 Ba at 2.54–3.12 Å
O ×2 at 0.4080 0.9154 0.2399; neighbours 1 Tb at 2.18 Å, 1 Eu at 2.31 Å, 1 Bi at 2.33 Å, 2 Ba at 2.58–3.51 Å
O ×2 at 0.1358 0.4783 0.2348; neighbours 1 Bi at 2.15 Å, 1 Eu at 2.38 Å, 1 Tb at 2.41 Å, 1 Ba at 2.80 Å
Volume 154.9 Å³ per formula unit, formation energy -2621 kJ/mol

---

### BaEuBiTiO6
Space group F-43m (No. 216), 40 atoms in the conventional cell
Cell: a = 8.249 Å
Ba ×4 at 0.2500 0.2500 0.2500; neighbours 12 O at 2.92 Å
Eu ×4 at 0.7500 0.2500 0.2500; neighbours 12 O at 2.92 Å
Ti ×4 at 0.0000 0.0000 0.0000; neighbours 6 O at 1.95 Å
Bi ×4 at 0.0000 0.5000 0.0000; neighbours 6 O at 2.17 Å
O ×24 at 0.7634 0.5000 0.5000; neighbours 1 Ti at 1.95 Å, 1 Bi at 2.17 Å, 2 Eu at 2.92 Å, 2 Ba at 2.92 Å
Volume 140.3 Å³ per formula unit, formation energy -2504 kJ/mol

---

### BaEuYBiO6
Space group P-1 (No. 2), 20 atoms in the conventional cell
Cell: a = 5.973 Å, b = 5.986 Å, c = 8.440 Å, α = 89.86 °, β = 89.81 °, γ = 89.77 °
Ba ×2 at 0.0051 0.0200 0.7502; neighbours 12 O at 2.69–3.57 Å
Eu ×2 at 0.4939 0.5285 0.7492; neighbours 8 O at 2.54–3.09 Å
Y ×1 at 0.5000 0.0000 0.0000; neighbours 6 O at 2.21–2.24 Å
Y ×1 at 0.0000 0.5000 0.5000; neighbours 6 O at 2.21–2.24 Å
Bi ×1 at 0.0000 0.5000 0.0000; neighbours 6 O at 2.08–2.09 Å
Bi ×1 at 0.5000 0.0000 0.5000; neighbours 6 O at 2.08–2.10 Å
O ×2 at 0.7851 0.2310 0.0300; neighbours 1 Bi at 2.08 Å, 1 Y at 2.21 Å, 2 Ba at 2.69–2.98 Å, 1 Eu at 2.88 Å
O ×2 at 0.7036 0.7216 0.4540; neighbours 1 Bi at 2.10 Å, 1 Y at 2.24 Å, 2 Eu at 2.57–3.01 Å, 2 Ba at 2.90–3.57 Å
O ×2 at 0.7273 0.7097 0.0479; neighbours 1 Bi at 2.09 Å, 1 Y at 2.24 Å, 2 Eu at 2.59–3.09 Å, 2 Ba at 2.85–3.53 Å
O ×2 at 0.7719 0.2127 0.4736; neighbours 1 Bi at 2.08 Å, 1 Y at 2.21 Å, 2 Ba at 2.69–2.95 Å, 1 Eu at 2.91 Å
O ×2 at 0.5599 0.9599 0.7414; neighbours 1 Bi at 2.08 Å, 1 Y at 2.22 Å, 1 Eu at 2.61 Å, 2 Ba at 2.69–3.33 Å
O ×2 at 0.9187 0.5069 0.7590; neighbours 1 Bi at 2.09 Å, 1 Y at 2.24 Å, 1 Eu at 2.54 Å, 2 Ba at 2.96–3.12 Å
Volume 150.9 Å³ per formula unit, formation energy -2622 kJ/mol

---

### Ba8Bi2F17
Space group P1 (No. 1), 27 atoms in the conventional cell
Cell: a = 4.309 Å, b = 4.398 Å, c = 34.578 Å, α = 87.77 °, β = 86.43 °, γ = 60.66 °
Ba ×1 at 0.1042 0.9307 0.9980; neighbours 5 F at 2.49–2.79 Å
Ba ×1 at 0.9687 0.8952 0.3163; neighbours 7 F at 2.64–2.73 Å
Ba ×1 at 0.7250 0.5858 0.1068; neighbours 7 F at 2.63–2.72 Å
Ba ×1 at 0.3482 0.2394 0.2099; neighbours 5 F at 2.66–2.69 Å
Ba ×1 at 0.2129 0.1947 0.5247; neighbours 8 F at 2.69–3.40 Å
Ba ×1 at 0.5893 0.5508 0.4193; neighbours 8 F at 2.58–2.70 Å
Ba ×1 at 0.1646 0.1188 0.6893; neighbours 8 F at 2.53–3.01 Å
Ba ×1 at 0.4828 0.2757 0.8934; neighbours 8 F at 2.49–2.94 Å
Bi ×1 at 0.8699 0.8023 0.6005; neighbours 4 F at 2.43–2.72 Å
Bi ×1 at 0.8229 0.7006 0.7889; neighbours 3 F at 2.27–2.39 Å
F ×1 at 0.3822 0.2460 0.1328; neighbours 4 Ba at 2.66–2.69 Å
F ×1 at 0.0695 0.9241 0.0789; neighbours 4 Ba at 2.69–2.79 Å
F ×1 at 0.6264 0.5552 0.3410; neighbours 4 Ba at 2.65–2.70 Å
F ×1 at 0.6894 0.5832 0.1830; neighbours 4 Ba at 2.63–2.69 Å
F ×1 at 0.3138 0.2332 0.2878; neighbours 4 Ba at 2.69–2.73 Å
F ×1 at 0.2455 0.2117 0.4457; neighbours 4 Ba at 2.67–2.72 Å
F ×1 at 0.9327 0.8906 0.3927; neighbours 4 Ba at 2.64–2.70 Å
F ×1 at 0.5867 0.4000 0.5693; neighbours 1 Bi at 2.52 Å, 3 Ba at 2.76–3.40 Å
F ×1 at 0.5506 0.5517 0.4941; neighbours 4 Ba at 2.58–2.76 Å
F ×1 at 0.8135 0.7894 0.7204; neighbours 1 Bi at 2.39 Å, 3 Ba at 2.71–2.79 Å
F ×1 at 0.2237 0.0928 0.6021; neighbours 3 Bi at 2.43–2.72 Å, 2 Ba at 2.70–3.01 Å
F ×1 at 0.5404 0.2319 0.8214; neighbours 1 Bi at 2.33 Å, 1 Ba at 2.49 Å
F ×1 at 0.5044 0.4616 0.6671; neighbours 3 Ba at 2.63 Å
F ×1 at 0.1355 0.9380 0.9259; neighbours 4 Ba at 2.49–2.79 Å
F ×1 at 0.1067 0.1597 0.7625; neighbours 1 Bi at 2.27 Å, 1 Ba at 2.53 Å
F ×1 at 0.8235 0.6129 0.8745; neighbours 3 Ba at 2.59–2.63 Å
F ×1 at 0.4419 0.2743 0.9784; neighbours 4 Ba at 2.61–2.94 Å
Volume 570.1 Å³ per formula unit, formation energy -8938 kJ/mol

---

### BaBiF7
Space group P2_1/c (No. 14), 36 atoms in the conventional cell
Cell: a = 5.483 Å, b = 9.578 Å, c = 10.229 Å, β = 90.13 °
Ba ×4 at 0.2475 0.2982 0.0022; neighbours 11 F at 2.69–2.96 Å
Bi ×4 at 0.2644 0.6083 0.7220; neighbours 7 F at 1.97–2.07 Å
F ×4 at 0.4267 0.4265 0.3778; neighbours 1 Bi at 2.01 Å, 1 Ba at 2.69 Å
F ×4 at 0.1252 0.0460 0.1182; neighbours 1 Bi at 1.97 Å, 1 Ba at 2.77 Å
F ×4 at 0.9494 0.7206 0.7399; neighbours 1 Bi at 2.04 Å, 2 Ba at 2.80–2.86 Å
F ×4 at 0.5104 0.4916 0.1444; neighbours 1 Bi at 2.07 Å, 2 Ba at 2.76–2.84 Å
F ×4 at 0.2367 0.7676 0.0576; neighbours 1 Bi at 2.06 Å, 2 Ba at 2.80–2.96 Å
F ×4 at 0.4269 0.7714 0.8053; neighbours 1 Bi at 1.99 Å, 1 Ba at 2.74 Å
F ×4 at 0.9434 0.0213 0.6299; neighbours 1 Bi at 2.07 Å, 2 Ba at 2.74 Å
Volume 134.3 Å³ per formula unit, formation energy -2315 kJ/mol

---

### Ba4Bi3F17
Space group P1 (No. 1), 48 atoms in the conventional cell
Cell: a = 9.367 Å, b = 9.427 Å, c = 9.459 Å, α = 72.66 °, β = 72.76 °, γ = 72.85 °
Ba ×1 at 0.3083 0.8907 0.0580; neighbours 11 F at 2.61–3.23 Å
Ba ×1 at 0.2611 0.2690 0.2704; neighbours 10 F at 2.62–2.97 Å
Ba ×1 at 0.8878 0.0622 0.3110; neighbours 11 F at 2.63–3.12 Å
Ba ×1 at 0.9354 0.6873 0.1155; neighbours 11 F at 2.61–3.13 Å
Ba ×1 at 0.0587 0.3140 0.8809; neighbours 11 F at 2.60–3.12 Å
Ba ×1 at 0.1091 0.9478 0.6863; neighbours 11 F at 2.63–3.23 Å
Ba ×1 at 0.7305 0.7355 0.7331; neighbours 10 F at 2.61–2.94 Å
Ba ×1 at 0.6911 0.1121 0.9413; neighbours 11 F at 2.63–3.14 Å
Bi ×1 at 0.6172 0.4587 0.1615; neighbours 8 F at 2.24–2.46 Å
Bi ×1 at 0.1521 0.6173 0.4613; neighbours 8 F at 2.24–2.47 Å
Bi ×1 at 0.5347 0.8458 0.3819; neighbours 8 F at 2.25–2.49 Å
Bi ×1 at 0.4670 0.1718 0.6177; neighbours 9 F at 2.25–2.62 Å
Bi ×1 at 0.8073 0.3836 0.5417; neighbours 9 F at 2.23–2.69 Å
Bi ×1 at 0.3787 0.5404 0.8407; neighbours 8 F at 2.22–2.53 Å
F ×1 at 0.0031 0.9996 0.9985; neighbours 6 Ba at 2.90–3.01 Å
F ×1 at 0.1731 0.4579 0.0203; neighbours 1 Bi at 2.31 Å, 3 Ba at 2.69–2.75 Å
F ×1 at 0.1398 0.1432 0.1343; neighbours 4 Ba at 2.61–2.64 Å
F ×1 at 0.4915 0.3536 0.0496; neighbours 2 Bi at 2.35–2.49 Å, 2 Ba at 2.65–2.73 Å
F ×1 at 0.4547 0.0221 0.1754; neighbours 1 Bi at 2.31 Å, 3 Ba at 2.70–2.76 Å
F ×1 at 0.7883 0.2639 0.0735; neighbours 1 Bi at 2.24 Å, 3 Ba at 2.64–2.72 Å
F ×1 at 0.0231 0.1679 0.4523; neighbours 1 Bi at 2.55 Å, 3 Ba at 2.62–2.68 Å
F ×1 at 0.0455 0.4987 0.3534; neighbours 2 Bi at 2.29–2.69 Å, 2 Ba at 2.62–2.68 Å
F ×1 at 0.0724 0.7892 0.2622; neighbours 1 Bi at 2.24 Å, 3 Ba at 2.66–2.73 Å
F ×1 at 0.3417 0.5485 0.2561; neighbours 2 Bi at 2.32–2.44 Å, 2 Ba at 2.90–3.19 Å
F ×1 at 0.6047 0.7086 0.1981; neighbours 2 Bi at 2.30–2.45 Å, 2 Ba at 2.92–3.23 Å
F ×1 at 0.5600 0.2465 0.3352; neighbours 2 Bi at 2.27–2.50 Å, 2 Ba at 2.97–3.03 Å
F ×1 at 0.3555 0.0480 0.4896; neighbours 2 Bi at 2.40–2.50 Å, 2 Ba at 2.62–2.72 Å
F ×1 at 0.8151 0.3933 0.2832; neighbours 2 Bi at 2.30–2.40 Å, 2 Ba at 2.94–3.10 Å
F ×1 at 0.7378 0.9256 0.2126; neighbours 1 Bi at 2.25 Å, 3 Ba at 2.66–2.72 Å
F ×1 at 0.2930 0.8081 0.3922; neighbours 2 Bi at 2.36 Å, 2 Ba at 2.99–3.23 Å
F ×1 at 0.2571 0.3446 0.5538; neighbours 2 Bi at 2.26–2.45 Å, 2 Ba at 2.96–3.08 Å
F ×1 at 0.5616 0.4270 0.5280; neighbours 2 Bi at 2.25–2.62 Å
F ×1 at 0.7421 0.6562 0.4515; neighbours 2 Bi at 2.33–2.40 Å, 2 Ba at 2.94–3.13 Å
F ×1 at 0.7288 0.1615 0.6175; neighbours 2 Bi at 2.27–2.42 Å, 2 Ba at 2.89–3.12 Å
F ×1 at 0.2651 0.0802 0.7817; neighbours 1 Bi at 2.27 Å, 3 Ba at 2.65–2.76 Å
F ×1 at 0.1968 0.5991 0.7109; neighbours 2 Bi at 2.24–2.47 Å, 2 Ba at 3.10–3.12 Å
F ×1 at 0.6467 0.9541 0.5075; neighbours 2 Bi at 2.38–2.52 Å, 2 Ba at 2.61–2.71 Å
F ×1 at 0.4449 0.7444 0.6596; neighbours 2 Bi at 2.27–2.49 Å, 2 Ba at 2.93–3.15 Å
F ×1 at 0.3965 0.2849 0.8140; neighbours 2 Bi at 2.25–2.45 Å, 2 Ba at 2.98–3.14 Å
F ×1 at 0.6660 0.4437 0.7596; neighbours 2 Bi at 2.23–2.53 Å, 2 Ba at 2.91–3.06 Å
F ×1 at 0.9232 0.2143 0.7384; neighbours 1 Bi at 2.36 Å, 3 Ba at 2.60–2.69 Å
F ×1 at 0.9561 0.5176 0.6437; neighbours 2 Bi at 2.32–2.65 Å, 2 Ba at 2.61–2.70 Å
F ×1 at 0.9786 0.8268 0.5436; neighbours 1 Bi at 2.33 Å, 3 Ba at 2.67–2.75 Å
F ×1 at 0.2119 0.7372 0.9226; neighbours 1 Bi at 2.22 Å, 3 Ba at 2.67–2.77 Å
F ×1 at 0.5426 0.9803 0.8285; neighbours 1 Bi at 2.38 Å, 3 Ba at 2.67–2.72 Å
F ×1 at 0.5052 0.6473 0.9569; neighbours 2 Bi at 2.40–2.46 Å, 2 Ba at 2.64–2.71 Å
F ×1 at 0.8609 0.8584 0.8631; neighbours 4 Ba at 2.61–2.63 Å
F ×1 at 0.8238 0.5455 0.9784; neighbours 1 Bi at 2.35 Å, 3 Ba at 2.68–2.76 Å
Volume 370.8 Å³ per formula unit, formation energy -7701 kJ/mol

---

### BaMgBiF7
Space group P2_1/c (No. 14), 40 atoms in the conventional cell
Cell: a = 5.543 Å, b = 10.817 Å, c = 9.632 Å, β = 93.69 °
Ba ×4 at 0.2462 0.3448 0.5271; neighbours 11 F at 2.63–3.40 Å
Mg ×4 at 0.7936 0.3514 0.2061; neighbours 6 F at 1.90–2.03 Å
Bi ×4 at 0.2756 0.5789 0.1384; neighbours 7 F at 2.18–2.68 Å
F ×4 at 0.3543 0.4977 0.8827; neighbours 1 Mg at 1.99 Å, 2 Bi at 2.23–2.68 Å
F ×4 at 0.0786 0.1143 0.5924; neighbours 1 Mg at 2.01 Å, 1 Bi at 2.39 Å, 1 Ba at 2.75 Å
F ×4 at 0.0039 0.7086 0.2276; neighbours 1 Mg at 1.99 Å, 1 Bi at 2.27 Å, 2 Ba at 2.87–3.11 Å
F ×4 at 0.6099 0.4798 0.6511; neighbours 1 Bi at 2.18 Å, 2 Ba at 2.70 Å
F ×4 at 0.3225 0.7718 0.4700; neighbours 1 Mg at 1.97 Å, 1 Bi at 2.32 Å, 2 Ba at 2.70–3.40 Å
F ×4 at 0.4775 0.7468 0.2246; neighbours 1 Mg at 2.03 Å, 1 Bi at 2.26 Å, 2 Ba at 2.93–3.13 Å
F ×4 at 0.0964 0.9469 0.1365; neighbours 1 Mg at 1.90 Å, 2 Ba at 2.63 Å
Volume 144.1 Å³ per formula unit, formation energy -3234 kJ/mol


## Relaxed crystal structure

### BaZnBiF7
Space group P2_1/c (No. 14), 40 atoms in the conventional cell
Cell: a = 5.556 Å, b = 10.902 Å, c = 9.630 Å, β = 93.69 °
Ba ×4 at 0.7489 0.3438 0.5283
Zn ×4 at 0.2910 0.3512 0.2099
Bi ×4 at 0.7751 0.5770 0.1370
F ×4 at 0.8525 0.4947 0.8849
F ×4 at 0.5852 0.1159 0.5922
F ×4 at 0.5005 0.7045 0.2252
F ×4 at 0.1104 0.4827 0.6530
F ×4 at 0.8230 0.7718 0.4708
F ×4 at 0.9832 0.7411 0.2243
F ×4 at 0.5983 0.9467 0.1314
Volume 145.5 Å³ per formula unit, formation energy -2893 kJ/mol